## Relaxed crystal structures (computed, ±0.7 kcal/mol per atom)

CrSi4O10
Space group P-1 (No. 2), 30 atoms in the conventional cell
Cell: a = 7.093 Å, b = 8.055 Å, c = 9.460 Å, α = 108.96 °, β = 102.59 °, γ = 108.27 °
Cr ×2 at 0.2820 0.3223 0.4145; neighbours 5 O at 1.75–2.11 Å
Si ×2 at 0.9729 0.2969 0.1110; neighbours 4 O at 1.60–1.64 Å
Si ×2 at 0.2313 0.8986 0.2486; neighbours 4 O at 1.61–1.62 Å
Si ×2 at 0.8322 0.6179 0.2712; neighbours 4 O at 1.60–1.64 Å
Si ×2 at 0.4020 0.5995 0.2362; neighbours 4 O at 1.60–1.66 Å
O ×2 at 0.1789 0.8675 0.0652; neighbours 2 Si at 1.61 Å
O ×2 at 0.0172 0.7985 0.2771; neighbours 2 Si at 1.60 Å
O ×2 at 0.8455 0.4183 0.1815; neighbours 2 Si at 1.60–1.62 Å
O ×2 at 0.6038 0.6080 0.1840; neighbours 2 Si at 1.60 Å
O ×2 at 0.1795 0.4438 0.0958; neighbours 2 Si at 1.61–1.64 Å
O ×2 at 0.3966 0.8078 0.2935; neighbours 2 Si at 1.60 Å
O ×2 at 0.0559 0.2103 0.2289; neighbours 1 Si at 1.60 Å, 1 Cr at 1.82 Å
O ×2 at 0.3507 0.1258 0.3708; neighbours 1 Si at 1.62 Å, 1 Cr at 1.75 Å
O ×2 at 0.8600 0.6532 0.4565; neighbours 1 Si at 1.64 Å, 1 Cr at 1.75 Å
O ×2 at 0.4327 0.5339 0.3855; neighbours 1 Si at 1.66 Å, 2 Cr at 1.85–2.11 Å
Volume 226.8 Å³ per formula unit, formation energy -982 kcal/mol

CrSi4O10
Space group P2_1/c (No. 14), 60 atoms in the conventional cell
Cell: a = 7.226 Å, b = 6.877 Å, c = 14.397 Å, β = 108.19 °
Cr ×4 at 0.1176 0.8117 0.5342; neighbours 6 O at 1.80–2.27 Å
Si ×4 at 0.4580 0.9893 0.1499; neighbours 4 O at 1.60–1.62 Å
Si ×4 at 0.9121 0.3751 0.1617; neighbours 4 O at 1.59–1.65 Å
Si ×4 at 0.5202 0.9359 0.3656; neighbours 4 O at 1.60–1.63 Å
Si ×4 at 0.8362 0.9273 0.1169; neighbours 4 O at 1.60–1.66 Å
O ×4 at 0.2585 0.8696 0.1236; neighbours 1 Si at 1.60 Å, 1 Cr at 1.85 Å
O ×4 at 0.0228 0.4685 0.0895; neighbours 1 Si at 1.63 Å, 2 Cr at 1.93–2.06 Å
O ×4 at 0.6574 0.0636 0.4561; neighbours 1 Si at 1.63 Å, 1 Cr at 1.80 Å
O ×4 at 0.9033 0.8227 0.0337; neighbours 1 Si at 1.60 Å, 1 Cr at 1.80 Å
O ×4 at 0.3903 0.1083 0.8990; neighbours 2 Si at 1.60–1.62 Å
O ×4 at 0.7102 0.4774 0.1545; neighbours 2 Si at 1.59–1.62 Å
O ×4 at 0.5683 0.7109 0.3877; neighbours 2 Si at 1.60 Å
O ×4 at 0.8692 0.1633 0.1045; neighbours 2 Si at 1.65 Å, 1 Cr at 2.27 Å
O ×4 at 0.9560 0.6421 0.7271; neighbours 2 Si at 1.59–1.62 Å
O ×4 at 0.5644 0.5006 0.7666; neighbours 2 Si at 1.62 Å
Volume 169.9 Å³ per formula unit, formation energy -962 kcal/mol